## KLiL2Mo4O16 in C2/c (No. 15): L = Nd, Sm, Gd, Tb, Dy, Ho, Er, Tm and Lu (calculated, ±0.03 eV per atom)

KLiNd2Mo4O16: a 5.272 Å; b 12.770 Å; c 19.348 Å; β 92.6 °; L–O distance 2.36 Å; formation energy -61.10 eV per formula unit. KLiSm2Mo4O16: a 5.240 Å; b 12.683 Å; c 19.313 Å; β 92.8 °; L–O distance 2.33 Å; formation energy -61.06 eV per formula unit. KLiGd2Mo4O16: a 5.210 Å; b 12.603 Å; c 19.291 Å; β 92.9 °; L–O distance 2.31 Å; formation energy -61.14 eV per formula unit. KLiTb2Mo4O16: a 5.191 Å; b 12.556 Å; c 19.273 Å; β 92.9 °; L–O distance 2.30 Å; formation energy -61.23 eV per formula unit. KLiDy2Mo4O16: a 5.178 Å; b 12.534 Å; c 19.245 Å; β 93.0 °; L–O distance 2.28 Å; formation energy -61.34 eV per formula unit. KLiHo2Mo4O16: a 5.163 Å; b 12.491 Å; c 19.240 Å; β 93.1 °; L–O distance 2.27 Å; formation energy -61.41 eV per formula unit. KLiEr2Mo4O16: a 5.150 Å; b 12.462 Å; c 19.229 Å; β 93.1 °; L–O distance 2.26 Å; formation energy -61.47 eV per formula unit. KLiTm2Mo4O16: a 5.138 Å; b 12.428 Å; c 19.222 Å; β 93.2 °; L–O distance 2.25 Å; formation energy -61.32 eV per formula unit. KLiLu2Mo4O16: a 5.115 Å; b 12.368 Å; c 19.225 Å; β 93.3 °; L–O distance 2.24 Å; formation energy -61.13 eV per formula unit.

## Relaxed crystal structure

### K4MoC5N6O
Space group Pbca (No. 61), 136 atoms in the conventional cell
Cell: a = 8.354 Å, b = 13.993 Å, c = 21.189 Å
K ×8 at 0.8767 0.8823 0.0458; neighbours 4 N at 2.90–2.96 Å, 2 O at 2.97–3.00 Å
K ×8 at 0.8743 0.1485 0.3630; neighbours 5 N at 2.76–3.04 Å, 1 O at 2.81 Å
K ×8 at 0.6259 0.9026 0.2469; neighbours 6 N at 2.82–3.14 Å
K ×8 at 0.3739 0.8744 0.0419; neighbours 4 N at 2.72–3.09 Å, 2 O at 2.88–2.90 Å
Mo ×8 at 0.1261 0.6676 0.3885; neighbours 1 N at 1.79 Å, 5 C at 2.14–2.26 Å
C ×8 at 0.4448 0.7435 0.6536; neighbours 1 N at 1.17 Å, 1 Mo at 2.15 Å
C ×8 at 0.4467 0.5641 0.0884; neighbours 1 N at 1.18 Å, 1 Mo at 2.14 Å
C ×8 at 0.8766 0.4100 0.7052; neighbours 1 N at 1.17 Å, 1 Mo at 2.26 Å
C ×8 at 0.1934 0.2431 0.8461; neighbours 1 N at 1.17 Å, 1 Mo at 2.16 Å
C ×8 at 0.8041 0.9382 0.5911; neighbours 1 N at 1.18 Å, 1 Mo at 2.14 Å
N ×8 at 0.6264 0.7245 0.0359; neighbours 1 O at 1.26 Å, 1 Mo at 1.79 Å
N ×8 at 0.3996 0.9971 0.9210; neighbours 1 C at 1.18 Å, 4 K at 2.73–3.09 Å
N ×8 at 0.5928 0.3077 0.1732; neighbours 1 C at 1.17 Å, 4 K at 2.82–3.12 Å
N ×8 at 0.6225 0.5457 0.2519; neighbours 1 C at 1.17 Å, 3 K at 2.76–2.90 Å
N ×8 at 0.6571 0.3057 0.3265; neighbours 1 C at 1.17 Å, 4 K at 2.82–3.14 Å
N ×8 at 0.6501 0.4923 0.9267; neighbours 1 C at 1.18 Å, 4 K at 2.72–3.04 Å
O ×8 at 0.8750 0.2634 0.9823; neighbours 1 N at 1.26 Å, 5 K at 2.81–3.00 Å
Volume 309.6 Å³ per formula unit, formation energy -7.18 eV per formula unit

## Relaxed crystal structures (±3 kJ/mol per atom)

KNa3V2Mo2O12
Space group Cm (No. 8), 80 atoms in the conventional cell
Cell: a = 10.829 Å, b = 10.799 Å, c = 7.623 Å, β = 90.30 °
K ×4 at 0.5012 0.7532 0.2515; neighbours 12 O at 2.61–2.85 Å
Na ×2 at 0.7492 0.0000 0.2415; neighbours 12 O at 2.45–2.88 Å
Na ×2 at 0.7505 0.0000 0.7449; neighbours 12 O at 2.55–2.93 Å
Na ×4 at 0.5051 0.7497 0.7436; neighbours 12 O at 2.52–2.86 Å
Na ×2 at 0.2575 0.0000 0.2467; neighbours 11 O at 2.56–2.89 Å
Na ×2 at 0.2500 0.0000 0.7453; neighbours 12 O at 2.48–2.85 Å
V ×4 at 0.2601 0.2349 0.5015; neighbours 6 O at 1.68–2.16 Å
V ×2 at 0.4960 0.0000 0.9727; neighbours 6 O at 1.67–2.22 Å
V ×2 at 0.5260 0.0000 0.4849; neighbours 6 O at 1.70–2.17 Å
Mo ×2 at 0.0009 0.0000 0.9996; neighbours 6 O at 1.88–1.91 Å
Mo ×2 at 0.9966 0.0000 0.5015; neighbours 6 O at 1.90–1.95 Å
Mo ×4 at 0.7494 0.7510 0.9997; neighbours 6 O at 1.89–1.95 Å
O ×4 at 0.3765 0.6248 0.9763; neighbours 2 Mo at 1.91–1.93 Å, 3 Na at 2.60–2.80 Å, 1 K at 2.85 Å
O ×4 at 0.8747 0.1249 0.5228; neighbours 1 Mo at 1.90 Å, 1 V at 1.96 Å, 3 Na at 2.55–2.87 Å, 1 K at 2.85 Å
O ×4 at 0.6235 0.8749 0.9850; neighbours 1 Mo at 1.91 Å, 1 V at 1.93 Å, 3 Na at 2.61–2.73 Å, 1 K at 2.76 Å
O ×4 at 0.6209 0.8777 0.5232; neighbours 2 V at 1.70–2.16 Å, 3 Na at 2.52–2.88 Å, 1 K at 2.78 Å
O ×4 at 0.6229 0.3767 0.0208; neighbours 2 Mo at 1.88–1.95 Å, 1 K at 2.61 Å, 3 Na at 2.61–2.85 Å
O ×4 at 0.1230 0.8773 0.4855; neighbours 1 Mo at 1.91 Å, 1 V at 1.92 Å, 1 K at 2.62 Å, 3 Na at 2.69–2.75 Å
O ×4 at 0.3716 0.1251 0.0137; neighbours 1 Mo at 1.90 Å, 1 V at 1.93 Å, 3 Na at 2.56–2.86 Å, 1 K at 2.64 Å
O ×4 at 0.3686 0.1244 0.4939; neighbours 2 V at 1.68–2.17 Å, 3 Na at 2.60–2.76 Å, 1 K at 2.69 Å
O ×2 at 0.9755 0.0000 0.2477; neighbours 2 Mo at 1.91–1.95 Å, 1 Na at 2.45 Å, 2 K at 2.75 Å
O ×2 at 0.0208 0.0000 0.7541; neighbours 2 Mo at 1.89–1.94 Å, 4 Na at 2.48–2.93 Å
O ×4 at 0.7510 0.7671 0.2497; neighbours 1 Mo at 1.91 Å, 1 V at 1.95 Å, 2 Na at 2.52–2.89 Å, 2 K at 2.71 Å
O ×4 at 0.2438 0.2331 0.7535; neighbours 1 Mo at 1.89 Å, 1 V at 1.93 Å, 4 Na at 2.52–2.88 Å
O ×2 at 0.5129 0.0000 0.2630; neighbours 2 V at 1.70–2.22 Å, 2 Na at 2.57–2.77 Å, 2 K at 2.67 Å
O ×2 at 0.4796 0.0000 0.7544; neighbours 2 V at 1.67–2.12 Å, 4 Na at 2.49–2.93 Å
Volume 222.9 Å³ per formula unit, formation energy -4294 kJ/mol

K2Na6V5Mo3O24
Space group P1 (No. 1), 40 atoms in the conventional cell
Cell: a = 7.609 Å, b = 7.629 Å, c = 7.659 Å, α = 89.94 °, β = 89.92 °, γ = 89.78 °
K ×1 at 0.7462 0.2517 0.7476; neighbours 12 O at 2.62–2.86 Å
K ×1 at 0.2521 0.2459 0.2491; neighbours 12 O at 2.62–2.84 Å
Na ×1 at 0.2572 0.2537 0.7416; neighbours 12 O at 2.55–3.01 Å
Na ×1 at 0.2559 0.7476 0.7455; neighbours 12 O at 2.47–2.83 Å
Na ×1 at 0.7482 0.7559 0.7456; neighbours 12 O at 2.58–2.83 Å
Na ×1 at 0.2550 0.7443 0.2434; neighbours 12 O at 2.55–2.90 Å
Na ×1 at 0.7401 0.2491 0.2490; neighbours 12 O at 2.46–2.90 Å
Na ×1 at 0.7431 0.7442 0.2403; neighbours 12 O at 2.49–2.98 Å
V ×1 at 0.4894 0.0207 0.9805; neighbours 6 O at 1.71–2.16 Å
V ×1 at 0.5123 0.5241 0.9774; neighbours 6 O at 1.69–2.18 Å
V ×1 at 0.9753 0.5069 0.4979; neighbours 6 O at 1.68–2.12 Å
V ×1 at 0.5149 0.9699 0.4829; neighbours 6 O at 1.70–2.22 Å
V ×1 at 0.4758 0.4807 0.4793; neighbours 6 O at 1.70–2.16 Å
Mo ×1 at 0.9922 0.9917 0.0073; neighbours 6 O at 1.86–1.99 Å
Mo ×1 at 0.0125 0.4939 0.9992; neighbours 6 O at 1.83–2.04 Å
Mo ×1 at 0.0154 0.0023 0.5085; neighbours 6 O at 1.83–2.05 Å
O ×1 at 0.9986 0.0168 0.7542; neighbours 2 Mo at 1.89–1.95 Å, 1 K at 2.62 Å, 3 Na at 2.68–2.83 Å
O ×1 at 0.0026 0.4849 0.7558; neighbours 1 Mo at 1.87 Å, 1 V at 1.99 Å, 3 Na at 2.62–2.83 Å, 1 K at 2.65 Å
O ×1 at 0.5019 0.0080 0.7575; neighbours 2 V at 1.71–2.13 Å, 1 K at 2.64 Å, 3 Na at 2.64–2.74 Å
O ×1 at 0.4980 0.4962 0.7586; neighbours 2 V at 1.69–2.15 Å, 3 Na at 2.61–2.75 Å, 1 K at 2.65 Å
O ×1 at 0.0081 0.9771 0.2512; neighbours 2 Mo at 1.88–1.98 Å, 3 Na at 2.58–2.90 Å, 1 K at 2.77 Å
O ×1 at 0.9988 0.5205 0.2478; neighbours 1 Mo at 1.92 Å, 1 V at 1.93 Å, 3 Na at 2.58–2.86 Å, 1 K at 2.84 Å
O ×1 at 0.4967 0.9802 0.2601; neighbours 2 V at 1.71–2.16 Å, 3 Na at 2.58–2.77 Å, 1 K at 2.75 Å
O ×1 at 0.4996 0.5160 0.2614; neighbours 2 V at 1.70–2.18 Å, 3 Na at 2.55–2.73 Å, 1 K at 2.80 Å
O ×1 at 0.2515 0.0164 0.9945; neighbours 1 V at 1.81 Å, 1 Mo at 1.99 Å, 1 K at 2.62 Å, 3 Na at 2.65–2.82 Å
O ×1 at 0.2530 0.4854 0.0023; neighbours 1 Mo at 1.83 Å, 1 V at 2.01 Å, 1 K at 2.63 Å, 3 Na at 2.67–2.80 Å
O ×1 at 0.7486 0.9796 0.0050; neighbours 1 Mo at 1.86 Å, 1 V at 2.00 Å, 3 Na at 2.54–2.78 Å, 1 K at 2.86 Å
O ×1 at 0.7458 0.5221 0.0019; neighbours 1 V at 1.79 Å, 1 Mo at 2.04 Å, 3 Na at 2.49–2.81 Å, 1 K at 2.84 Å
O ×1 at 0.2554 0.0141 0.5098; neighbours 1 Mo at 1.83 Å, 1 V at 2.01 Å, 3 Na at 2.55–2.90 Å, 1 K at 2.67 Å
O ×1 at 0.2529 0.4920 0.5062; neighbours 2 V at 1.71–2.12 Å, 3 Na at 2.56–2.78 Å, 1 K at 2.72 Å
O ×1 at 0.7463 0.9852 0.4975; neighbours 1 V at 1.77 Å, 1 Mo at 2.05 Å, 3 Na at 2.58–2.77 Å, 1 K at 2.80 Å
O ×1 at 0.7554 0.5203 0.5052; neighbours 2 V at 1.68–2.16 Å, 3 Na at 2.58–2.86 Å, 1 K at 2.76 Å
O ×1 at 0.9807 0.2479 0.0223; neighbours 2 Mo at 1.90–1.96 Å, 2 Na at 2.52–3.01 Å, 2 K at 2.70–2.76 Å
O ×1 at 0.0207 0.7506 0.9813; neighbours 2 Mo at 1.86–1.96 Å, 4 Na at 2.54–2.90 Å
O ×1 at 0.5173 0.2433 0.0169; neighbours 2 V at 1.74–2.16 Å, 2 Na at 2.46–2.90 Å, 2 K at 2.69 Å
O ×1 at 0.4813 0.7466 0.9964; neighbours 2 V at 1.72–2.10 Å, 4 Na at 2.56–2.79 Å
O ×1 at 0.9848 0.2463 0.4836; neighbours 1 Mo at 1.88 Å, 1 V at 1.99 Å, 2 Na at 2.59–2.87 Å, 2 K at 2.71 Å
O ×1 at 0.0139 0.7552 0.5206; neighbours 1 Mo at 1.89 Å, 1 V at 1.93 Å, 4 Na at 2.52–2.98 Å
O ×1 at 0.5127 0.2605 0.4932; neighbours 2 V at 1.71–2.22 Å, 2 Na at 2.55–2.72 Å, 2 K at 2.64–2.73 Å
O ×1 at 0.4896 0.7523 0.5217; neighbours 2 V at 1.70–2.10 Å, 4 Na at 2.47–2.89 Å
Volume 444.6 Å³ per formula unit, formation energy -8664 kJ/mol

K2Na6V5Mo3O20
Space group P1 (No. 1), 144 atoms in the conventional cell
Cell: a = 10.914 Å, b = 11.208 Å, c = 16.416 Å, α = 109.77 °, β = 108.88 °, γ = 90.00 °
K: neighbours 9 to 10 O at 2.48–3.53 Å
Na: neighbours 7 to 8 O at 2.24–3.05 Å
V: neighbours 4 to 6 O at 1.72–2.16 Å
Mo: neighbours 6 O at 1.87–2.15 Å
O: neighbours 0 to 2 V at 1.72–2.16 Å, 0 to 4 Na at 2.24–3.05 Å, 0 to 2 Mo at 1.87–2.15 Å, 0 to 4 K at 2.48–3.53 Å
Volume 443.7 Å³ per formula unit, formation energy -7624 kJ/mol

K4Na4MoW7O20
Space group P1 (No. 1), 144 atoms in the conventional cell
Cell: a = 11.037 Å, b = 11.086 Å, c = 17.207 Å, α = 108.54 °, β = 108.43 °, γ = 90.72 °
K: neighbours 9 to 10 O at 2.47–3.17 Å
Na: neighbours 7 to 10 O at 2.19–3.05 Å
Mo: neighbours 6 O at 1.91–2.27 Å
W: neighbours 3 to 6 O at 1.81–2.32 Å, 0 to 2 W at 2.42–2.86 Å
O: neighbours 0 to 3 W at 1.81–2.32 Å, 0 to 4 Na at 2.19–3.05 Å, 0 to 4 K at 2.47–3.17 Å, 0 to 2 Mo at 1.91–2.27 Å
Volume 469.7 Å³ per formula unit, formation energy -6600 kJ/mol

K4Na4MoW7O24
Space group P4mm (No. 99), 40 atoms in the conventional cell
Cell: a = 7.780 Å, c = 7.776 Å
K ×4 at 0.2511 0.2511 0.2513; neighbours 12 O at 2.74–2.79 Å
Na ×4 at 0.2534 0.2534 0.7469; neighbours 12 O at 2.69–2.79 Å
Mo ×1 at 0.5000 0.5000 0.5020; neighbours 6 O at 1.96–2.00 Å
W ×1 at 0.0000 0.0000 0.9980; neighbours 6 O at 1.92–1.96 Å
W ×1 at 0.0000 0.0000 0.5029; neighbours 6 O at 1.93–1.97 Å
W ×2 at 0.5000 0.0000 0.9981; neighbours 6 O at 1.92–1.95 Å
W ×2 at 0.5000 0.0000 0.5027; neighbours 6 O at 1.91–1.97 Å
W ×1 at 0.5000 0.5000 0.9977; neighbours 6 O at 1.90–1.95 Å
O ×4 at 0.0000 0.2496 0.9961; neighbours 2 W at 1.94 Å, 2 Na at 2.76 Å, 2 K at 2.79 Å
O ×4 at 0.0000 0.2488 0.5049; neighbours 2 W at 1.94–1.95 Å, 2 Na at 2.73 Å, 2 K at 2.78 Å
O ×4 at 0.5000 0.2488 0.9953; neighbours 2 W at 1.94–1.95 Å, 2 Na at 2.72 Å, 2 K at 2.78 Å
O ×4 at 0.5000 0.2458 0.5049; neighbours 1 W at 1.91 Å, 1 Mo at 1.98 Å, 2 Na at 2.69 Å, 2 K at 2.76 Å
O ×1 at 0.0000 0.0000 0.2500; neighbours 2 W at 1.96 Å, 4 K at 2.76 Å
O ×1 at 0.0000 0.0000 0.7508; neighbours 2 W at 1.92 Å, 4 Na at 2.79 Å
O ×2 at 0.5000 0.0000 0.2490; neighbours 2 W at 1.95–1.97 Å, 4 K at 2.75 Å
O ×2 at 0.5000 0.0000 0.7515; neighbours 2 W at 1.92–1.93 Å, 4 Na at 2.75 Å
O ×1 at 0.5000 0.5000 0.2449; neighbours 1 W at 1.92 Å, 1 Mo at 2.00 Å, 4 K at 2.74 Å
O ×1 at 0.5000 0.5000 0.7534; neighbours 1 W at 1.90 Å, 1 Mo at 1.96 Å, 4 Na at 2.71 Å
Volume 470.7 Å³ per formula unit, formation energy -8701 kJ/mol

K2Na2Mo3WO10
Space group P1 (No. 1), 144 atoms in the conventional cell
Cell: a = 11.004 Å, b = 11.202 Å, c = 17.116 Å, α = 71.00 °, β = 71.68 °, γ = 89.82 °
K: neighbours 9 to 10 O at 2.45–3.38 Å
Na: neighbours 7 to 9 O at 2.15–3.04 Å
Mo: neighbours 4 to 6 O at 1.83–2.39 Å, 0 to 1 Mo at 2.39–2.77 Å
W: neighbours 4 O at 1.80–2.21 Å, 0 to 2 W at 2.42–2.87 Å
O: neighbours 0 to 3 Mo at 1.83–2.39 Å, 0 to 4 Na at 2.15–3.04 Å, 0 to 4 K at 2.45–3.38 Å, 0 to 2 W at 1.80–2.21 Å
Volume 235.3 Å³ per formula unit, formation energy -3228 kJ/mol

## Crystal structures of KMg6Mo (±5 kJ/mol)

a) P-6m2, 178.7 Å³ per formula unit, energy above the lowest 25.2 kJ/mol; a = 6.370 Å, c = 5.086 Å
   K (0.667, 0.333, 0.500): 12 Mg at 3.19 Å
   Mg (0.182, 0.364, 0.500): 8 Mg at 2.89–3.48 Å, 2 Mo at 3.04 Å, 2 K at 3.19 Å
   Mg (0.841, 0.682, 0.000): 8 Mg at 3.04–3.33 Å, 2 Mo at 3.19 Å, 2 K at 3.19 Å
   Mo (0.333, 0.667, 0.000): 12 Mg at 3.04–3.19 Å

b) P4/mmm, 187.8 Å³ per formula unit, energy above the lowest 0.0 kJ/mol; a = 6.593 Å, c = 4.320 Å
   K (0.500, 0.500, 0.500): 12 Mg at 3.30–3.43 Å, 2 K at 4.32 Å
   Mg (0.500, 0.000, 0.500): 8 Mg at 3.20 Å, 2 K at 3.30 Å, 2 Mo at 3.30 Å
   Mg (0.214, 0.786, 0.000): 6 Mg at 2.83–3.20 Å, 2 Mo at 2.94 Å, 2 K at 3.43 Å
   Mo (0.000, 0.000, 0.500): 12 Mg at 2.94–3.30 Å